Relaxed crystal structures (calculated, from a machine-learned potential, ±0.03 eV per atom)

LiMnPO4F
Space group P1 (No. 1), 64 atoms in the conventional cell
Cell: a = 6.293 Å, b = 10.473 Å, c = 10.750 Å, α = 88.40 °, β = 87.69 °, γ = 88.18 °
Li: neighbours 3 to 4 O at 1.82–2.33 Å, 0 to 2 F at 1.87–2.28 Å
Mn: neighbours 2 F at 1.84–2.26 Å, 4 O at 1.82–2.30 Å
P: neighbours 4 O at 1.45–1.60 Å
O: neighbours 1 P at 1.45–1.60 Å, 0 to 2 Mn at 1.82–2.30 Å, 0 to 2 Li at 1.82–2.33 Å
F: neighbours 0 to 2 Li at 1.87–2.28 Å, 2 Mn at 1.84–2.26 Å
Volume 88.4 Å³ per formula unit, formation energy -20.01 eV per formula unit

---

Li2MnPO4F
Space group P1 (No. 1), 36 atoms in the conventional cell
Cell: a = 7.332 Å, b = 7.539 Å, c = 7.897 Å, α = 89.53 °, β = 88.05 °, γ = 61.79 °
Li ×1; neighbours 5 O at 1.94–2.36 Å, 1 F at 2.11 Å
Li ×1; neighbours 2 F at 1.84–2.07 Å, 2 O at 1.85–1.91 Å
Li ×1; neighbours 1 F at 1.86 Å, 4 O at 1.98–2.46 Å
Li ×1; neighbours 4 O at 1.90–2.46 Å, 1 F at 1.95 Å
Li ×1; neighbours 1 F at 1.87 Å, 4 O at 2.00–2.17 Å
Li ×1; neighbours 2 F at 1.87–1.97 Å, 2 O at 1.89–1.95 Å
Li ×1; neighbours 3 O at 1.89–2.22 Å, 1 F at 1.92 Å
Li ×1; neighbours 1 F at 1.87 Å, 4 O at 2.00–2.33 Å
Mn ×1; neighbours 4 O at 2.05–2.22 Å, 2 F at 2.09–2.58 Å
Mn ×1; neighbours 2 F at 2.09–2.22 Å, 4 O at 2.11–2.17 Å
Mn ×1; neighbours 4 O at 2.06–2.22 Å, 2 F at 2.11–2.14 Å
Mn ×1; neighbours 4 O at 2.09–2.18 Å, 2 F at 2.17–2.19 Å
P ×1; neighbours 4 O at 1.52–1.55 Å
P ×1; neighbours 4 O at 1.53–1.55 Å
P ×1; neighbours 4 O at 1.51–1.56 Å
P ×1; neighbours 4 O at 1.53–1.56 Å
O ×1; neighbours 1 P at 1.55 Å, 2 Li at 1.94–2.00 Å, 1 Mn at 2.16 Å
O ×1; neighbours 1 P at 1.53 Å, 2 Li at 1.95–2.17 Å, 1 Mn at 2.14 Å
O ×1; neighbours 1 P at 1.52 Å, 1 Li at 1.85 Å, 1 Mn at 2.13 Å
O ×1; neighbours 1 P at 1.53 Å, 2 Li at 1.90–2.00 Å, 1 Mn at 2.18 Å
O ×1; neighbours 1 P at 1.55 Å, 3 Li at 1.99–2.46 Å, 1 Mn at 2.15 Å
O ×1; neighbours 1 P at 1.54 Å, 2 Li at 1.99–2.16 Å, 1 Mn at 2.20 Å
O ×1; neighbours 1 P at 1.53 Å, 1 Li at 2.08 Å, 1 Mn at 2.11 Å
O ×1; neighbours 1 P at 1.55 Å, 3 Li at 2.04–2.36 Å, 1 Mn at 2.22 Å
O ×1; neighbours 1 P at 1.54 Å, 1 Li at 1.98 Å, 1 Mn at 2.05 Å
O ×1; neighbours 1 P at 1.56 Å, 2 Li at 1.89–2.01 Å, 1 Mn at 2.16 Å
O ×1; neighbours 1 P at 1.51 Å, 1 Mn at 2.06 Å
O ×1; neighbours 1 P at 1.55 Å, 2 Li at 2.01–2.33 Å, 1 Mn at 2.14 Å
O ×1; neighbours 1 P at 1.55 Å, 2 Li at 2.00–2.09 Å, 1 Mn at 2.12 Å
O ×1; neighbours 1 P at 1.53 Å, 1 Li at 1.89 Å, 1 Mn at 2.17 Å
O ×1; neighbours 1 P at 1.56 Å, 3 Li at 1.91–2.46 Å, 1 Mn at 2.22 Å
O ×1; neighbours 1 P at 1.53 Å, 1 Li at 1.94 Å, 1 Mn at 2.09 Å
F ×1; neighbours 2 Li at 1.84–1.86 Å, 2 Mn at 2.11–2.19 Å
F ×1; neighbours 2 Li at 1.87–1.97 Å, 2 Mn at 2.09 Å
F ×1; neighbours 4 Li at 1.92–2.11 Å, 2 Mn at 2.22–2.58 Å
F ×1; neighbours 2 Li at 1.87 Å, 2 Mn at 2.14–2.17 Å
Volume 96.1 Å³ per formula unit, formation energy -23.88 eV per formula unit

---

LiMnPO4F
Space group P-1 (No. 2), 16 atoms in the conventional cell
Cell: a = 5.109 Å, b = 5.222 Å, c = 7.179 Å, α = 109.84 °, β = 103.22 °, γ = 99.85 °
Li ×2; neighbours 1 F at 1.86 Å, 4 O at 2.00–2.20 Å
Mn ×1; neighbours 4 O at 1.87–2.11 Å, 2 F at 1.92 Å
Mn ×1; neighbours 4 O at 1.91 Å, 2 F at 2.11 Å
P ×2; neighbours 4 O at 1.52–1.55 Å
O ×2; neighbours 1 P at 1.54 Å, 1 Mn at 1.87 Å, 1 Li at 2.20 Å
O ×2; neighbours 1 P at 1.55 Å, 1 Mn at 1.92 Å, 1 Li at 2.00 Å
O ×2; neighbours 1 P at 1.52 Å, 1 Mn at 1.91 Å
O ×2; neighbours 1 P at 1.53 Å, 2 Li at 2.02–2.16 Å, 1 Mn at 2.11 Å
F ×2; neighbours 1 Li at 1.86 Å, 2 Mn at 1.92–2.11 Å
Volume 84.4 Å³ per formula unit, formation energy -20.52 eV per formula unit

---

Li2MnPO4F
Space group Pbcn (No. 60), 72 atoms in the conventional cell
Cell: a = 5.052 Å, b = 12.984 Å, c = 11.341 Å
Li ×8; neighbours 4 O at 2.06–2.23 Å, 2 F at 2.10–2.20 Å
Li ×8; neighbours 2 F at 1.93–2.22 Å, 3 O at 1.94–2.23 Å
Mn ×8; neighbours 4 O at 2.09–2.21 Å, 2 F at 2.11–2.30 Å
P ×8; neighbours 4 O at 1.51–1.56 Å
O ×8; neighbours 1 P at 1.55 Å, 1 Mn at 2.09 Å, 1 Li at 2.23 Å
O ×8; neighbours 1 P at 1.56 Å, 2 Mn at 2.14–2.21 Å, 1 Li at 2.23 Å
O ×8; neighbours 1 P at 1.51 Å, 3 Li at 1.94–2.07 Å
O ×8; neighbours 1 P at 1.53 Å, 1 Mn at 2.11 Å, 2 Li at 2.12–2.19 Å
F ×4; neighbours 2 Mn at 2.11 Å, 4 Li at 2.20–2.22 Å
F ×4; neighbours 4 Li at 1.93–2.10 Å, 2 Mn at 2.30 Å
Volume 93.0 Å³ per formula unit, formation energy -24.15 eV per formula unit